# Crystal structures (computed, machine-learned potential, ±0.7 kcal/mol per atom)

### LiLa2TiO6
Space group Pc (No. 7), 20 atoms in the conventional cell
Cell: a = 5.526 Å, b = 5.711 Å, c = 9.356 Å, β = 123.70 °
Li ×2 at 0.9744 0.7519 0.9956
La ×2 at 0.2343 0.1875 0.2451
La ×2 at 0.7840 0.3048 0.7599
Ti ×2 at 0.5260 0.7683 0.5165
O ×2 at 0.8340 0.4280 0.0437
O ×2 at 0.1854 0.0439 0.9669
O ×2 at 0.7323 0.9597 0.0385
O ×2 at 0.2554 0.5092 0.9321
O ×2 at 0.3184 0.7341 0.2573
O ×2 at 0.6559 0.7213 0.7443
Volume 122.8 Å³ per formula unit, formation energy -735 kcal/mol

### LiLa2VO6
Space group Fm-3m (No. 225), 40 atoms in the conventional cell
Cell: a = 7.618 Å
Li ×4 at 0.0000 0.0000 0.5000
La ×8 at 0.2500 0.7500 0.7500
V ×4 at 0.0000 0.0000 0.0000
O ×24 at 0.2426 0.5000 0.5000
Volume 110.5 Å³ per formula unit, formation energy -724 kcal/mol

### LiLa8V8O32
Space group P1 (No. 1), 49 atoms in the conventional cell
Cell: a = 7.040 Å, b = 7.259 Å, c = 13.465 Å, α = 90.36 °, β = 105.04 °, γ = 90.34 °
Li ×1 at 0.0324 0.9476 0.8396
La ×1 at 0.2191 0.6475 0.7017
La ×1 at 0.2688 0.1529 0.5529
La ×1 at 0.2159 0.6452 0.2044
La ×1 at 0.2684 0.1536 0.0574
La ×1 at 0.7189 0.8382 0.9528
La ×1 at 0.7845 0.3568 0.8005
La ×1 at 0.7172 0.8370 0.4468
La ×1 at 0.7705 0.3396 0.3005
V ×1 at 0.2076 0.6559 0.9452
V ×1 at 0.3083 0.1680 0.8112
V ×1 at 0.1940 0.6592 0.4461
V ×1 at 0.2939 0.1553 0.3107
V ×1 at 0.6934 0.8309 0.6909
V ×1 at 0.7965 0.3284 0.5568
V ×1 at 0.6905 0.8300 0.1930
V ×1 at 0.7956 0.3342 0.0588
O ×1 at 0.0144 0.6212 0.8277
O ×1 at 0.1182 0.2154 0.8666
O ×1 at 0.0111 0.6027 0.3407
O ×1 at 0.1112 0.8394 0.5062
O ×1 at 0.2313 0.9925 0.7233
O ×1 at 0.1112 0.2149 0.3663
O ×1 at 0.3893 0.7065 0.8832
O ×1 at 0.2480 0.4904 0.5379
O ×1 at 0.3917 0.3386 0.7467
O ×1 at 0.4862 0.1052 0.9143
O ×1 at 0.0972 0.8613 0.9830
O ×1 at 0.2365 0.9876 0.2161
O ×1 at 0.3791 0.7116 0.3909
O ×1 at 0.5101 0.8969 0.5905
O ×1 at 0.2341 0.4954 0.0460
O ×1 at 0.6046 0.6509 0.7467
O ×1 at 0.3821 0.3332 0.2514
O ×1 at 0.7480 0.5002 0.9641
O ×1 at 0.4726 0.0952 0.4158
O ×1 at 0.6140 0.2778 0.6138
O ×1 at 0.7645 0.9981 0.7885
O ×1 at 0.8830 0.1543 0.0022
O ×1 at 0.5084 0.8864 0.0880
O ×1 at 0.6070 0.6526 0.2547
O ×1 at 0.7427 0.4958 0.4637
O ×1 at 0.6081 0.2791 0.1120
O ×1 at 0.8721 0.7752 0.6324
O ×1 at 0.7455 0.9997 0.2863
O ×1 at 0.8779 0.1477 0.4968
O ×1 at 0.9833 0.3828 0.6615
O ×1 at 0.8757 0.7748 0.1381
O ×1 at 0.9712 0.3895 0.1682
Volume 664.5 Å³ per formula unit, formation energy -3558 kcal/mol

### Li17La12Zr8O48
Space group P1 (No. 1), 85 atoms in the conventional cell
Cell: a = 11.168 Å, b = 11.267 Å, c = 11.278 Å, α = 109.15 °, β = 108.72 °, γ = 109.55 °
Li: neighbours 4 to 5 O at 1.82–2.45 Å
La: neighbours 7 to 9 O at 2.36–3.23 Å
Zr: neighbours 6 O at 1.97–2.39 Å
O: neighbours 0 to 3 Li at 1.82–2.45 Å, 1 Zr at 1.97–2.39 Å, 1 to 3 La at 2.36–3.23 Å
Volume 1105.7 Å³ per formula unit, formation energy -5696 kcal/mol